## Crystal structures (calculated, ±0.03 eV/atom)

BaCaCeHfO6
Space group P222 (No. 16), 40 atoms in the conventional cell
Cell: a = 8.363 Å, b = 8.380 Å, c = 8.411 Å
Ba ×1 at 0.5000 0.0000 0.0000; neighbours 12 O at 2.83–3.15 Å
Ba ×1 at 0.0000 0.5000 0.5000; neighbours 12 O at 2.82–3.04 Å
Ba ×1 at 0.0000 0.0000 0.0000; neighbours 12 O at 2.64–3.28 Å
Ba ×1 at 0.5000 0.0000 0.5000; neighbours 12 O at 2.66–3.56 Å
Ca ×1 at 0.5000 0.5000 0.5000; neighbours 8 O at 2.39–3.01 Å
Ca ×1 at 0.0000 0.5000 0.0000; neighbours 8 O at 2.41–2.81 Å
Ca ×1 at 0.0000 0.0000 0.5000; neighbours 8 O at 2.36–3.14 Å
Ca ×1 at 0.5000 0.5000 0.0000; neighbours 4 O at 2.38 Å
Ce ×4 at 0.7517 0.2556 0.2505; neighbours 6 O at 2.19–2.25 Å
Hf ×4 at 0.2481 0.7434 0.7500; neighbours 6 O at 2.07–2.11 Å
O ×4 at 0.4911 0.6987 0.7980; neighbours 1 Hf at 2.11 Å, 1 Ce at 2.25 Å, 2 Ca at 2.38–3.01 Å, 2 Ba at 3.04–3.56 Å
O ×4 at 0.2078 0.7636 0.9930; neighbours 1 Hf at 2.08 Å, 1 Ce at 2.20 Å, 2 Ba at 2.64–3.15 Å, 1 Ca at 2.81 Å
O ×4 at 0.2892 0.9904 0.7369; neighbours 1 Hf at 2.10 Å, 1 Ce at 2.25 Å, 3 Ba at 2.66–3.28 Å, 1 Ca at 3.14 Å
O ×4 at 0.0091 0.7956 0.6928; neighbours 1 Hf at 2.10 Å, 1 Ce at 2.25 Å, 1 Ca at 2.36 Å, 2 Ba at 2.96–3.10 Å
O ×4 at 0.3007 0.7043 0.5094; neighbours 1 Hf at 2.10 Å, 1 Ce at 2.25 Å, 1 Ca at 2.39 Å, 2 Ba at 2.99–3.04 Å
O ×4 at 0.1857 0.5069 0.7804; neighbours 1 Hf at 2.07 Å, 1 Ce at 2.19 Å, 1 Ca at 2.41 Å, 1 Ba at 2.82 Å
Volume 147.4 Å³ per formula unit, formation energy -3.570 eV/atom

Sr3V2O8
Space group R-3m (No. 166), 39 atoms in the conventional cell
Cell: a = 5.576 Å, c = 20.083 Å
Sr ×6 at 0.0000 0.0000 0.7980; neighbours 10 O at 2.41–2.85 Å
Sr ×3 at 0.0000 0.0000 0.0000; neighbours 12 O at 2.60–3.23 Å
V ×6 at 0.6667 0.3333 0.9272; neighbours 4 O at 1.69–1.71 Å
O ×18 at 0.8335 0.1665 0.8983; neighbours 1 V at 1.71 Å, 4 Sr at 2.58–2.85 Å
O ×6 at 0.3333 0.6667 0.9885; neighbours 1 V at 1.69 Å, 4 Sr at 2.41–3.23 Å
Volume 180.3 Å³ per formula unit, formation energy -3.073 eV/atom
Same arrangement of atoms: Ba3Nb2O8, Sr3P2O8, Ba3Mn2O8, Ca3P2O8

---

## Crystal structure (±0.7 kcal/mol per atom)

LiNbO3
Space group R3c (No. 161), 30 atoms in the conventional cell
Cell: a = 5.113 Å, c = 13.823 Å
Li ×6 at 0.6667 0.3333 0.6260
Nb ×6 at 0.6667 0.3333 0.3455
O ×18 at 0.9663 0.2892 0.4081
Volume 52.2 Å³ per formula unit, formation energy -321 kcal/mol